Relaxed crystal structure (computed, machine-learned potential, ±3 kJ/mol per atom)

Mn3P2O14
Space group P1 (No. 1), 38 atoms in the conventional cell
Cell: a = 5.196 Å, b = 5.219 Å, c = 18.860 Å, α = 90.18 °, β = 90.26 °, γ = 110.84 °
Mn ×1 at 0.4017 0.1894 0.5055; neighbours 6 O at 1.80–2.00 Å, 1 Mn at 2.81 Å
Mn ×1 at 0.5994 0.8116 0.0052; neighbours 6 O at 1.79–2.01 Å, 1 Mn at 2.81 Å
Mn ×1 at 0.9269 0.7145 0.5055; neighbours 6 O at 1.78–2.03 Å, 1 Mn at 2.81 Å
Mn ×1 at 0.0740 0.2869 0.0051; neighbours 6 O at 1.79–2.02 Å, 1 Mn at 2.81 Å
Mn ×1 at 0.4667 0.5213 0.7574; neighbours 5 O at 1.59–1.99 Å
Mn ×1 at 0.5324 0.4771 0.2574; neighbours 5 O at 1.59–1.99 Å
P ×1 at 0.4307 0.6859 0.6012; neighbours 4 O at 1.50–1.62 Å
P ×1 at 0.5738 0.3180 0.1009; neighbours 4 O at 1.50–1.62 Å
P ×1 at 0.4072 0.7076 0.4132; neighbours 4 O at 1.48–1.62 Å
P ×1 at 0.5887 0.2892 0.9129; neighbours 4 O at 1.48–1.62 Å
O ×1 at 0.3011 0.3882 0.5767; neighbours 1 P at 1.53 Å, 1 Mn at 1.88 Å
O ×1 at 0.7017 0.6153 0.0768; neighbours 1 P at 1.53 Å, 1 Mn at 1.88 Å
O ×1 at 0.5356 0.0059 0.4389; neighbours 1 P at 1.53 Å, 1 Mn at 1.86 Å
O ×1 at 0.4612 0.9924 0.9388; neighbours 1 P at 1.53 Å, 1 Mn at 1.86 Å
O ×1 at 0.2659 0.8538 0.5608; neighbours 1 P at 1.62 Å, 2 Mn at 1.95 Å
O ×1 at 0.7375 0.1496 0.0604; neighbours 1 P at 1.62 Å, 2 Mn at 1.95 Å
O ×1 at 0.5727 0.5417 0.4547; neighbours 1 P at 1.62 Å, 2 Mn at 1.98 Å
O ×1 at 0.4262 0.4576 0.9544; neighbours 1 P at 1.62 Å, 2 Mn at 1.98 Å
O ×1 at 0.7308 0.8124 0.5785; neighbours 1 P at 1.53 Å, 1 Mn at 1.89 Å
O ×1 at 0.2728 0.1904 0.0779; neighbours 1 P at 1.53 Å, 1 Mn at 1.89 Å
O ×1 at 0.1076 0.5781 0.4380; neighbours 1 P at 1.54 Å, 1 Mn at 1.87 Å
O ×1 at 0.8899 0.4194 0.9373; neighbours 1 P at 1.54 Å, 1 Mn at 1.87 Å
O ×1 at 0.3861 0.7240 0.6784; neighbours 1 P at 1.50 Å, 1 Mn at 1.96 Å
O ×1 at 0.6207 0.2810 0.1781; neighbours 1 P at 1.50 Å, 1 Mn at 1.96 Å
O ×1 at 0.5490 0.3055 0.8354; neighbours 1 P at 1.48 Å, 1 Mn at 1.99 Å
O ×1 at 0.4410 0.6863 0.3358; neighbours 1 P at 1.48 Å, 1 Mn at 1.99 Å
O ×1 at 0.7751 0.3392 0.5511; neighbours 1 O at 1.28 Å, 2 Mn at 2.00–2.03 Å
O ×1 at 0.2262 0.6621 0.0507; neighbours 1 O at 1.28 Å, 2 Mn at 2.01 Å
O ×1 at 0.0576 0.0509 0.4693; neighbours 2 Mn at 1.78–1.80 Å
O ×1 at 0.9398 0.9469 0.9690; neighbours 2 Mn at 1.79 Å
O ×1 at 0.7929 0.3206 0.6183; neighbours 1 O at 1.28 Å
O ×1 at 0.2104 0.6823 0.1179; neighbours 1 O at 1.28 Å
O ×1 at 0.3070 0.6528 0.8098; neighbours 1 Mn at 1.59 Å
O ×1 at 0.6940 0.3477 0.3099; neighbours 1 Mn at 1.59 Å
O ×1 at 0.3041 0.2362 0.7190; neighbours 1 Mn at 1.60 Å
O ×1 at 0.6915 0.7649 0.2207; neighbours 1 Mn at 1.60 Å
O ×1 at 0.7903 0.6695 0.7455; neighbours 1 Mn at 1.60 Å
O ×1 at 0.2100 0.3240 0.2436; neighbours 1 Mn at 1.60 Å
Volume 239.0 Å³ per formula unit, formation energy -2786 kJ/mol

Relaxed crystal structure (±0.03 eV/atom)

### Mn5P6O22
Space group P2_1 (No. 4), 66 atoms in the conventional cell
Cell: a = 10.569 Å, b = 6.805 Å, c = 12.240 Å, β = 106.42 °
Mn ×2; neighbours 6 O at 1.83–2.60 Å
Mn ×2; neighbours 5 O at 2.00–2.25 Å
Mn ×2; neighbours 6 O at 1.88–2.43 Å
Mn ×2; neighbours 6 O at 1.90–2.33 Å
Mn ×2; neighbours 6 O at 1.85–2.15 Å
P ×2; neighbours 4 O at 1.49–1.64 Å
P ×2; neighbours 4 O at 1.52–1.54 Å
P ×2; neighbours 4 O at 1.48–1.65 Å
P ×2; neighbours 4 O at 1.51–1.54 Å
P ×2; neighbours 4 O at 1.48–1.60 Å
P ×2; neighbours 4 O at 1.49–1.60 Å
O ×2; neighbours 1 P at 1.54 Å, 2 Mn at 2.00–2.05 Å
O ×2; neighbours 1 P at 1.60 Å, 2 Mn at 1.95–2.11 Å
O ×2; neighbours 1 P at 1.53 Å, 1 Mn at 1.85 Å
O ×2; neighbours 1 P at 1.48 Å, 1 Mn at 2.03 Å
O ×2; neighbours 1 P at 1.52 Å, 1 Mn at 1.85 Å
O ×2; neighbours 1 P at 1.48 Å, 1 Mn at 2.01 Å
O ×2; neighbours 1 P at 1.53 Å, 2 Mn at 1.88–2.60 Å
O ×2; neighbours 1 P at 1.51 Å, 2 Mn at 2.06–2.43 Å
O ×2; neighbours 1 P at 1.60 Å, 2 Mn at 1.94–2.03 Å
O ×2; neighbours 1 P at 1.49 Å, 1 Mn at 2.02 Å
O ×2; neighbours 1 P at 1.53 Å, 1 Mn at 1.85 Å
O ×2; neighbours 1 P at 1.60 Å, 2 Mn at 1.93–2.04 Å
O ×2; neighbours 1 P at 1.49 Å, 1 Mn at 2.05 Å
O ×2; neighbours 2 P at 1.54–1.64 Å
O ×2; neighbours 1 P at 1.52 Å, 2 Mn at 1.95–2.25 Å
O ×2; neighbours 1 P at 1.50 Å, 1 Mn at 1.98 Å
O ×2; neighbours 1 P at 1.54 Å, 1 Mn at 1.83 Å
O ×2; neighbours 2 P at 1.54–1.65 Å
O ×2; neighbours 1 P at 1.50 Å, 2 Mn at 2.22–2.33 Å
O ×2; neighbours 1 P at 1.59 Å, 2 Mn at 1.95–2.15 Å
O ×2; neighbours 1 P at 1.49 Å, 1 Mn at 2.00 Å
O ×2; neighbours 1 P at 1.51 Å, 1 Mn at 1.90 Å
Volume 422.2 Å³ per formula unit, formation energy -2.342 eV/atom